## Crystal structures (calculated, ±0.03 eV/atom)

### Ba4MgRh4O12
Space group Cm (No. 8), 42 atoms in the conventional cell
Cell: a = 10.095 Å, b = 5.686 Å, c = 9.987 Å, β = 94.05 °
Ba ×2 at 0.1589 0.5000 0.7295; neighbours 10 O at 2.55–3.16 Å
Ba ×2 at 0.2625 0.0000 0.2952; neighbours 11 O at 2.54–3.56 Å
Ba ×2 at 0.4632 0.5000 0.5192; neighbours 10 O at 2.70–3.14 Å
Ba ×2 at 0.0280 0.0000 0.9645; neighbours 11 O at 2.67–3.25 Å
Mg ×2 at 0.4524 0.0000 0.1141; neighbours 5 O at 1.95–2.02 Å
Rh ×2 at 0.3513 0.0000 0.8767; neighbours 6 O at 2.01–2.12 Å
Rh ×2 at 0.1338 0.5000 0.3788; neighbours 6 O at 1.98–2.12 Å
Rh ×2 at 0.2029 0.5000 0.1126; neighbours 6 O at 1.99–2.12 Å
Rh ×2 at 0.3082 0.0000 0.6089; neighbours 6 O at 1.98–2.05 Å
O ×4 at 0.4003 0.2273 0.7343; neighbours 2 Rh at 1.98–2.01 Å, 4 Ba at 2.76–2.99 Å
O ×4 at 0.0796 0.7148 0.2176; neighbours 1 Mg at 2.01 Å, 2 Rh at 2.06–2.08 Å, 3 Ba at 2.54–3.56 Å
O ×2 at 0.3034 0.5000 0.2910; neighbours 2 Rh at 1.98 Å, 3 Ba at 2.70–2.87 Å
O ×2 at 0.1820 0.0000 0.7583; neighbours 2 Rh at 2.01–2.03 Å, 4 Ba at 2.67–3.14 Å
O ×4 at 0.1925 0.7556 0.5087; neighbours 2 Rh at 2.01–2.03 Å, 4 Ba at 2.68–3.09 Å
O ×4 at 0.3185 0.2353 0.0347; neighbours 1 Mg at 2.02 Å, 2 Rh at 2.09–2.11 Å, 3 Ba at 2.73–3.25 Å
O ×2 at 0.4534 0.0000 0.4755; neighbours 2 Rh at 2.05–2.12 Å, 4 Ba at 2.54–3.16 Å
O ×2 at 0.0524 0.5000 0.9541; neighbours 1 Mg at 1.95 Å, 2 Rh at 2.12 Å, 3 Ba at 2.55–2.86 Å
Volume 285.9 Å³ per formula unit, formation energy −1.860 eV/atom

---

### Ba4MgRh4O12
Space group Cm (No. 8), 42 atoms in the conventional cell
Cell: a = 10.335 Å, b = 5.632 Å, c = 10.015 Å, β = 99.14 °
Ba ×2 at 0.5966 0.0000 0.2895; neighbours 10 O at 2.59–3.17 Å
Ba ×2 at 0.8400 0.5000 0.7391; neighbours 11 O at 2.64–3.03 Å
Ba ×2 at 0.9707 0.0000 0.5189; neighbours 11 O at 2.73–3.15 Å
Ba ×2 at 0.5508 0.5000 0.9466; neighbours 10 O at 2.61–3.22 Å
Mg ×2 at 0.8172 0.0000 0.1351; neighbours 5 O at 2.00–2.10 Å
Rh ×2 at 0.8237 0.5000 0.1215; neighbours 5 O at 2.01–2.05 Å
Rh ×2 at 0.6539 0.0000 0.6159; neighbours 6 O at 1.98–2.06 Å, 1 Rh at 2.58 Å
Rh ×2 at 0.7130 0.0000 0.8761; neighbours 6 O at 1.98–2.06 Å, 1 Rh at 2.58 Å
Rh ×2 at 0.7926 0.5000 0.3888; neighbours 6 O at 2.02–2.04 Å
O ×4 at 0.8674 0.2537 0.2730; neighbours 1 Mg at 2.00 Å, 2 Rh at 2.04 Å, 3 Ba at 2.73–3.17 Å
O ×4 at 0.6061 0.7668 0.7503; neighbours 2 Rh at 2.00–2.02 Å, 4 Ba at 2.61–3.03 Å
O ×2 at 0.8300 0.0000 0.7277; neighbours 2 Rh at 1.98–2.06 Å, 4 Ba at 2.73–2.90 Å
O ×2 at 0.6643 0.5000 0.2144; neighbours 2 Rh at 2.02 Å, 3 Ba at 2.75–3.03 Å
O ×4 at 0.6985 0.7389 0.4920; neighbours 2 Rh at 2.02 Å, 4 Ba at 2.59–3.15 Å
O ×4 at 0.8321 0.2407 0.9859; neighbours 2 Rh at 2.01–2.03 Å, 1 Mg at 2.04 Å, 3 Ba at 2.72–3.22 Å
O ×2 at 0.9608 0.5000 0.5256; neighbours 2 Rh at 2.04–2.06 Å, 4 Ba at 2.64–2.93 Å
O ×2 at 0.6218 0.0000 0.0357; neighbours 1 Rh at 1.98 Å, 1 Mg at 2.10 Å, 3 Ba at 2.60–3.01 Å
Volume 287.8 Å³ per formula unit, formation energy −1.868 eV/atom

---

### Ba4MgRh4O12
Space group P1 (No. 1), 21 atoms in the conventional cell
Cell: a = 5.733 Å, b = 5.898 Å, c = 10.117 Å, α = 87.23 °, β = 89.98 °, γ = 61.02 °
Ba ×1 at 0.3369 0.3253 0.2695; neighbours 12 O at 2.77–3.28 Å
Ba ×1 at 0.7233 0.5551 0.7043; neighbours 11 O at 2.64–3.23 Å
Ba ×1 at 0.0191 0.9608 0.5017; neighbours 12 O at 2.79–3.16 Å
Ba ×1 at 0.9692 0.0607 0.0723; neighbours 9 O at 2.50–3.31 Å
Mg ×1 at 0.4483 0.1009 0.8534; neighbours 3 O at 1.85–1.92 Å
Rh ×1 at 0.6535 0.6918 0.1190; neighbours 6 O at 1.95–2.12 Å, 1 Rh at 2.67 Å
Rh ×1 at 0.3604 0.2797 0.6026; neighbours 6 O at 1.97–2.05 Å
Rh ×1 at 0.2115 0.5787 0.9008; neighbours 3 O at 1.85–1.87 Å
Rh ×1 at 0.6770 0.6456 0.3832; neighbours 6 O at 1.98–2.04 Å, 1 Rh at 2.67 Å
O ×1 at 0.3689 0.8039 0.2549; neighbours 2 Rh at 1.99–2.01 Å, 4 Ba at 2.71–3.09 Å
O ×1 at 0.2051 0.5948 0.7155; neighbours 2 Rh at 1.87–2.04 Å, 3 Ba at 2.79–2.89 Å
O ×1 at 0.2068 0.1104 0.7187; neighbours 1 Mg at 1.92 Å, 1 Rh at 1.97 Å, 3 Ba at 2.74–3.19 Å
O ×1 at 0.8227 0.8078 0.2550; neighbours 2 Rh at 1.99–2.01 Å, 4 Ba at 2.70–3.08 Å
O ×1 at 0.8183 0.3661 0.2563; neighbours 2 Rh at 1.98–2.12 Å, 4 Ba at 2.50–3.16 Å
O ×1 at 0.6829 0.1047 0.7187; neighbours 1 Mg at 1.92 Å, 1 Rh at 1.97 Å, 3 Ba at 2.77–3.15 Å
O ×1 at 0.0136 0.4746 0.4916; neighbours 2 Rh at 1.99–2.05 Å, 4 Ba at 2.64–3.01 Å
O ×1 at 0.4770 0.0409 0.0358; neighbours 1 Mg at 1.85 Å, 1 Rh at 1.95 Å, 3 Ba at 2.85–2.90 Å
O ×1 at 0.9662 0.5257 0.9967; neighbours 2 Rh at 1.85–2.03 Å, 4 Ba at 2.80–3.29 Å
O ×1 at 0.5084 0.9737 0.4869; neighbours 2 Rh at 2.02–2.04 Å, 4 Ba at 2.77–3.00 Å
O ×1 at 0.5207 0.4656 0.4915; neighbours 2 Rh at 1.98–2.04 Å, 4 Ba at 2.64–2.96 Å
O ×1 at 0.5101 0.5229 0.9969; neighbours 2 Rh at 1.85–2.03 Å, 4 Ba at 2.79–3.31 Å
Volume 298.8 Å³ per formula unit, formation energy −1.789 eV/atom

---

### Ba2MgTmRuO6
Space group P1 (No. 1), 11 atoms in the conventional cell
Cell: a = 5.833 Å, b = 5.888 Å, c = 5.967 Å, α = 89.13 °, β = 68.55 °, γ = 60.74 °
Ba ×1 at 0.4000 0.2879 0.8770; neighbours 9 O at 2.49–3.22 Å
Ba ×1 at 0.5180 0.7111 0.2380; neighbours 10 O at 2.73–3.30 Å
Tm ×1 at 0.9976 0.4961 0.5102; neighbours 6 O at 2.14–2.41 Å
Mg ×1 at 0.8384 0.0464 0.3892; neighbours 4 O at 1.90–2.00 Å
Ru ×1 at 0.0686 0.9755 0.9077; neighbours 5 O at 1.91–2.28 Å
O ×1 at 0.0139 0.7181 0.1671; neighbours 1 Mg at 1.92 Å, 1 Ru at 2.20 Å, 1 Tm at 2.41 Å, 3 Ba at 2.49–3.10 Å
O ×1 at 0.4877 0.7521 0.7191; neighbours 1 Ru at 1.97 Å, 1 Tm at 2.37 Å, 4 Ba at 2.82–3.16 Å
O ×1 at 0.4603 0.2789 0.3935; neighbours 1 Mg at 1.94 Å, 1 Tm at 2.16 Å, 4 Ba at 2.77–3.30 Å
O ×1 at 0.9697 0.8607 0.6405; neighbours 1 Mg at 2.00 Å, 1 Ru at 2.10 Å, 1 Tm at 2.20 Å, 2 Ba at 2.81–2.91 Å
O ×1 at 0.9169 0.3177 0.8220; neighbours 1 Ru at 1.91 Å, 1 Tm at 2.14 Å, 3 Ba at 2.76–3.00 Å
O ×1 at 0.0787 0.1805 0.2212; neighbours 1 Mg at 1.90 Å, 1 Ru at 2.28 Å, 1 Tm at 2.30 Å, 3 Ba at 2.54–3.20 Å
Volume 163.0 Å³ per formula unit, formation energy −2.518 eV/atom

---

### Ba2MgYRuO6
Space group Cm (No. 8), 22 atoms in the conventional cell
Cell: a = 9.983 Å, b = 6.058 Å, c = 5.702 Å, β = 112.59 °
Ba ×2 at 0.2940 0.0000 0.8131; neighbours 10 O at 2.54–3.21 Å
Ba ×2 at 0.6836 0.0000 0.1071; neighbours 10 O at 2.49–3.30 Å
Y ×2 at 0.0465 0.0000 0.1055; neighbours 5 O at 2.10–2.29 Å
Mg ×2 at 0.9238 0.0000 0.5510; neighbours 5 O at 1.95–2.24 Å
Ru ×2 at 0.4963 0.0000 0.5052; neighbours 6 O at 2.05–2.18 Å
O ×2 at 0.7260 0.0000 0.6163; neighbours 1 Ru at 2.13 Å, 1 Mg at 2.15 Å, 4 Ba at 2.77–3.21 Å
O ×4 at 0.5255 0.7378 0.7815; neighbours 1 Mg at 1.95 Å, 1 Ru at 2.18 Å, 1 Y at 2.29 Å, 3 Ba at 2.49–2.99 Å
O ×4 at 0.4492 0.2662 0.2665; neighbours 1 Ru at 2.05 Å, 1 Y at 2.12 Å, 1 Mg at 2.24 Å, 3 Ba at 2.83–3.25 Å
O ×2 at 0.2664 0.0000 0.3516; neighbours 1 Y at 2.10 Å, 1 Ru at 2.12 Å, 4 Ba at 2.54–3.30 Å
Volume 159.2 Å³ per formula unit, formation energy −2.462 eV/atom

---

### Ba2MgYRuO6
Space group Immm (No. 71), 22 atoms in the conventional cell
Cell: a = 5.836 Å, b = 6.001 Å, c = 9.100 Å
Ba ×4 at 0.0000 0.5000 0.3092; neighbours 12 O at 2.81–3.44 Å
Y ×2 at 0.0000 0.0000 0.5000; neighbours 6 O at 2.15–2.40 Å
Mg ×2 at 0.5000 0.0000 0.5000; neighbours 4 O at 1.98 Å
Ru ×2 at 0.0000 0.0000 0.0000; neighbours 6 O at 2.04–2.15 Å
O ×8 at 0.2295 0.2565 0.0000; neighbours 1 Mg at 1.98 Å, 1 Ru at 2.04 Å, 1 Y at 2.15 Å, 4 Ba at 2.81–3.44 Å
O ×4 at 0.5000 0.5000 0.2639; neighbours 1 Ru at 2.15 Å, 1 Y at 2.40 Å, 4 Ba at 2.95–3.07 Å
Volume 159.4 Å³ per formula unit, formation energy −2.479 eV/atom

---

### Ba2MgYRuO6
Space group P1 (No. 1), 11 atoms in the conventional cell
Cell: a = 5.853 Å, b = 5.909 Å, c = 5.984 Å, α = 89.24 °, β = 68.61 °, γ = 60.81 °
Ba ×1 at 0.5984 0.2138 0.6231; neighbours 9 O at 2.50–3.26 Å
Ba ×1 at 0.4836 0.7892 0.2610; neighbours 10 O at 2.72–3.33 Å
Y ×1 at 0.0037 0.0038 0.9885; neighbours 6 O at 2.16–2.44 Å
Mg ×1 at 0.1600 0.4544 0.1138; neighbours 4 O at 1.91–2.00 Å
Ru ×1 at 0.9311 0.5243 0.5938; neighbours 5 O at 1.91–2.27 Å
O ×1 at 0.5384 0.2201 0.1027; neighbours 1 Mg at 1.93 Å, 1 Y at 2.19 Å, 4 Ba at 2.76–3.33 Å
O ×1 at 0.0313 0.6346 0.8613; neighbours 1 Mg at 2.00 Å, 1 Ru at 2.10 Å, 1 Y at 2.23 Å, 2 Ba at 2.80–2.91 Å
O ×1 at 0.9169 0.3242 0.2818; neighbours 1 Mg at 1.91 Å, 1 Ru at 2.27 Å, 1 Y at 2.33 Å, 3 Ba at 2.54–3.24 Å
O ×1 at 0.0860 0.1817 0.6729; neighbours 1 Ru at 1.91 Å, 1 Y at 2.16 Å, 3 Ba at 2.75–3.00 Å
O ×1 at 0.5144 0.7474 0.7797; neighbours 1 Ru at 1.96 Å, 1 Y at 2.39 Å, 4 Ba at 2.83–3.17 Å
O ×1 at 0.9861 0.7815 0.3360; neighbours 1 Mg at 1.92 Å, 1 Ru at 2.20 Å, 1 Y at 2.44 Å, 3 Ba at 2.50–3.11 Å
Volume 164.8 Å³ per formula unit, formation energy −2.522 eV/atom

---

### Ba2MgYbRuO6
Space group Immm (No. 71), 22 atoms in the conventional cell
Cell: a = 5.804 Å, b = 5.970 Å, c = 9.055 Å
Ba ×4 at 0.0000 0.5000 0.6913; neighbours 12 O at 2.79–3.42 Å
Yb ×2 at 0.0000 0.0000 0.5000; neighbours 6 O at 2.13–2.37 Å
Mg ×2 at 0.0000 0.5000 0.0000; neighbours 4 O at 1.97 Å
Ru ×2 at 0.5000 0.5000 0.5000; neighbours 6 O at 2.04–2.15 Å
O ×4 at 0.0000 0.0000 0.7621; neighbours 1 Ru at 2.15 Å, 1 Yb at 2.37 Å, 4 Ba at 2.93–3.05 Å
O ×8 at 0.7683 0.7422 0.0000; neighbours 1 Mg at 1.97 Å, 1 Ru at 2.04 Å, 1 Yb at 2.13 Å, 4 Ba at 2.79–3.42 Å
Volume 156.9 Å³ per formula unit, formation energy −2.427 eV/atom